## Crystal structures (computed, from a machine-learned potential, ±1.2 kcal/mol per atom)

Y2HgTl
Space group Fm-3m (No. 225), 16 atoms in the conventional cell
Cell: a = 7.410 Å
Y ×8 at 0.2500 0.2500 0.7500; neighbours 4 Tl at 3.21 Å, 4 Hg at 3.21 Å, 6 Y at 3.70 Å
Tl ×4 at 0.0000 0.0000 0.5000; neighbours 8 Y at 3.21 Å
Hg ×4 at 0.0000 0.0000 0.0000; neighbours 8 Y at 3.21 Å
Volume 101.7 Å³ per formula unit, formation energy -56 kcal/mol
Same arrangement of atoms: Sr2PdAg, Y2RhCu, Pm2PtAu, Sc2AgGa

---

YHg2Tl
Space group I4/mmm (No. 139), 8 atoms in the conventional cell
Cell: a = 4.583 Å, c = 8.893 Å
Y ×2 at 0.5000 0.5000 0.0000; neighbours 8 Hg at 3.19 Å, 4 Tl at 3.24 Å, 4 Y at 4.58 Å
Tl ×2 at 0.5000 0.5000 0.5000; neighbours 8 Hg at 3.19 Å, 4 Y at 3.24 Å
Hg ×4 at 0.5000 0.0000 0.2500; neighbours 4 Tl at 3.19 Å, 4 Y at 3.19 Å, 4 Hg at 3.24 Å
Volume 93.4 Å³ per formula unit, formation energy -39 kcal/mol
Same arrangement of atoms: NaPdAg2

---

YbHg2Tl
Space group Fm-3m (No. 225), 16 atoms in the conventional cell
Cell: a = 7.276 Å
Yb ×4 at 0.0000 0.0000 0.0000; neighbours 8 Hg at 3.15 Å, 6 Tl at 3.64 Å
Tl ×4 at 0.0000 0.0000 0.5000; neighbours 8 Hg at 3.15 Å, 6 Yb at 3.64 Å
Hg ×8 at 0.2500 0.7500 0.7500; neighbours 4 Tl at 3.15 Å, 4 Yb at 3.15 Å
Volume 96.3 Å³ per formula unit, formation energy -38 kcal/mol
Same arrangement of atoms: MgLuHg2, YZnHg2, NdEuHg2, PrAu2Bi